Crystal structure (computed, from a machine-learned potential, ±5 kJ/mol per atom)

### Tb3Nd
Space group I4/mmm (No. 139), 8 atoms in the conventional cell
Cell: a = 5.020 Å, c = 10.021 Å
Tb ×4; neighbours 4 Nd at 3.55 Å, 8 Tb at 3.55 Å
Tb ×2; neighbours 8 Tb at 3.55 Å, 4 Nd at 3.55 Å
Nd ×2; neighbours 12 Tb at 3.55 Å, 4 Nd at 5.02 Å
Volume 126.3 Å³ per formula unit, formation energy 10 kJ/mol
Same arrangement of atoms: NdDy3, AcY3